# Relaxed crystal structures (calculated, ±3 kJ/mol per atom)

Gd2GeBr2
Space group P-3m1 (No. 164), 5 atoms in the conventional cell
Cell: a = 4.143 Å, c = 9.801 Å
Gd ×2; neighbours 3 Ge at 2.89 Å, 3 Br at 2.96 Å
Ge ×1; neighbours 6 Gd at 2.89 Å
Br ×2; neighbours 3 Gd at 2.96 Å
Volume 145.7 Å³ per formula unit, formation energy -779 kJ/mol

LaGd3Br4O4
Space group Amm2 (No. 38), 24 atoms in the conventional cell
Cell: a = 3.935 Å, b = 7.877 Å, c = 15.680 Å
La ×2; neighbours 4 O at 2.35–2.39 Å, 6 Br at 3.21–3.96 Å
Gd ×2; neighbours 4 O at 2.24–2.28 Å, 5 Br at 3.16–3.86 Å
Gd ×4; neighbours 4 O at 2.27 Å, 5 Br at 3.17–3.89 Å
Br ×2; neighbours 4 Gd at 3.17 Å, 1 La at 3.96 Å
Br ×2; neighbours 5 Gd at 3.22–3.86 Å, 1 La at 3.79 Å
Br ×4; neighbours 3 Gd at 3.16–3.89 Å, 2 La at 3.21 Å
O ×4; neighbours 3 Gd at 2.24–2.27 Å, 1 La at 2.39 Å
O ×2; neighbours 4 Gd at 2.27 Å
O ×2; neighbours 2 Gd at 2.27 Å, 2 La at 2.35 Å
Volume 243.0 Å³ per formula unit, formation energy -3749 kJ/mol

La3GdBr4O4
Space group P4mm (No. 99), 12 atoms in the conventional cell
Cell: a = 4.082 Å, c = 14.731 Å
La ×1; neighbours 4 O at 2.37 Å, 6 Br at 3.27–3.92 Å
La ×1; neighbours 4 O at 2.38 Å, 6 Br at 3.25–3.97 Å
La ×1; neighbours 4 O at 2.38 Å, 6 Br at 3.25–3.77 Å
Gd ×1; neighbours 4 O at 2.31 Å, 6 Br at 3.24–3.78 Å
Br ×1; neighbours 5 La at 3.25–3.92 Å, 1 Gd at 3.43 Å
Br ×1; neighbours 5 La at 3.25–3.60 Å, 1 Gd at 3.78 Å
Br ×1; neighbours 4 Gd at 3.24 Å, 2 La at 3.45–3.77 Å
Br ×1; neighbours 6 La at 3.27–3.97 Å
O ×2; neighbours 2 Gd at 2.31 Å, 2 La at 2.38 Å
O ×2; neighbours 4 La at 2.37 Å
Volume 245.5 Å³ per formula unit, formation energy -3795 kJ/mol

GdMoBrO4
Space group P-1 (No. 2), 28 atoms in the conventional cell
Cell: a = 6.852 Å, b = 7.244 Å, c = 10.957 Å, α = 105.71 °, β = 106.77 °, γ = 92.84 °
Gd ×2; neighbours 5 O at 2.31–2.59 Å, 3 Br at 2.89–2.92 Å
Gd ×2; neighbours 7 O at 2.31–2.88 Å, 1 Br at 2.96 Å
Mo ×2; neighbours 4 O at 1.74–1.80 Å
Mo ×2; neighbours 4 O at 1.74–1.81 Å
Br ×2; neighbours 2 Gd at 2.89–2.92 Å
Br ×2; neighbours 2 Gd at 2.92–2.96 Å
O ×2; neighbours 1 Mo at 1.74 Å, 1 Gd at 2.32 Å
O ×2; neighbours 1 Mo at 1.74 Å, 1 Gd at 2.35 Å
O ×2; neighbours 1 Mo at 1.80 Å, 2 Gd at 2.32–2.59 Å
O ×2; neighbours 1 Mo at 1.79 Å, 2 Gd at 2.32–2.52 Å
O ×2; neighbours 1 Mo at 1.74 Å, 1 Gd at 2.34 Å
O ×2; neighbours 1 Mo at 1.77 Å, 2 Gd at 2.31–2.88 Å
O ×2; neighbours 1 Mo at 1.75 Å, 1 Gd at 2.31 Å
O ×2; neighbours 1 Mo at 1.81 Å, 2 Gd at 2.32–2.45 Å
Volume 124.1 Å³ per formula unit, formation energy -1723 kJ/mol

Na3GdBr6
Space group R3 (No. 146), 30 atoms in the conventional cell
Cell: a = 7.294 Å, c = 19.777 Å
Na ×3; neighbours 6 Br at 2.88–3.00 Å
Na ×3; neighbours 6 Br at 2.89–3.02 Å
Na ×3; neighbours 6 Br at 2.90–3.04 Å
Gd ×3; neighbours 6 Br at 2.81–2.83 Å
Br ×9; neighbours 1 Gd at 2.81 Å, 3 Na at 2.90–3.02 Å
Br ×9; neighbours 1 Gd at 2.83 Å, 3 Na at 2.88–3.04 Å
Volume 303.8 Å³ per formula unit, formation energy -1875 kJ/mol

GdBrO2
Space group Cmcm (No. 63), 16 atoms in the conventional cell
Cell: a = 5.594 Å, b = 12.756 Å, c = 4.246 Å
Gd ×4; neighbours 6 O at 2.34–2.38 Å, 4 Br at 2.99–3.24 Å
Br ×4; neighbours 4 Gd at 2.99–3.24 Å
O ×8; neighbours 1 O at 1.52 Å, 3 Gd at 2.34–2.38 Å
Volume 75.7 Å³ per formula unit, formation energy -876 kJ/mol


# Mixtures of solids and their lowest-energy products at 0 K

GdBr3 + RuBr3: no products of lower energy found

Fe2O3 + 2 Lu ⟶ 2 Fe + Lu2O3
Formation energies (eV): Fe2O3 −8.605; Lu 0.000; Fe 0.000; Lu2O3 −19.872.
ΔE = 2×(0.000) + 1×(−19.872) − 1×(−8.605) − 2×(0.000) ≈ −11.27 ± 0.14 eV

8 PuTe2 + 3 Cr ⟶ Cr3Te4 + 4 Pu2Te3
Formation energies (eV): PuTe2 −3.8460; Cr 0.0000; Cr3Te4 −2.3887; Pu2Te3 −7.2363.
ΔE = 1×(−2.3887) + 4×(−7.2363) − 8×(−3.8460) − 3×(0.0000) ≈ −0.57 ± 1 eV

3 GeF2 + 2 Dy ⟶ 3 Ge + 2 DyF3
Formation energies (eV): GeF2 −6.49; Dy 0.00; Ge 0.00; DyF3 −17.61.
ΔE = 3×(0.00) + 2×(−17.61) − 3×(−6.49) − 2×(0.00) = −15.75 ± 0.2 eV

GaN + YN: no products of lower energy found

3 MnO + 2 Dy ⟶ 3 Mn + Dy2O3
Formation energies (eV): MnO −4.084; Dy 0.000; Mn 0.000; Dy2O3 −19.395.
ΔE = 3×(0.000) + 1×(−19.395) − 3×(−4.084) − 2×(0.000) ≈ −7.14 ± 0.16 eV

ScBr3 + BaBr2: no products of lower energy found

LuBr3 + ZrBr4: no products of lower energy found


# Gd bromides (±3 kJ/mol per atom of the compound)

compound: Gd2Br3, GdBr3
Br per Gd: 1.50, 3.00
formation energy per Gd (kJ/mol): -414, -811
formation energy per Br (kJ/mol): -276, -270


# Mixtures of solids and their lowest-energy products at 0 K

GdBr3 + Bi: no products of lower energy found

PCl5 + CrCl3: no products of lower energy found

PuSe2 + IrSe2: no products of lower energy found

IrS2 + EuS: no products of lower energy found


# Crystal structures of GdCBr (±1.9 kJ/mol)

1) C2/m, 65.4 Å³ per formula unit, relative energy 0.0 kJ/mol; a = 7.014 Å, b = 3.807 Å, c = 9.956 Å, β = 100.1 °
   Gd (0.414, 0.000, 0.151): 5 C at 2.36–2.67 Å, 3 Br at 2.90–3.03 Å
   C (0.088, 0.000, 0.038): 1 C at 1.33 Å, 5 Gd at 2.36–2.67 Å
   Br (0.300, 0.500, 0.342): 3 Gd at 2.90–3.03 Å
2) C2/m, 65.6 Å³ per formula unit, relative energy 0.1 kJ/mol; a = 7.014 Å, b = 3.808 Å, c = 9.860 Å, β = 94.7 °
   Gd (0.141, 0.000, 0.150): 5 C at 2.36–2.67 Å, 3 Br at 2.90–3.03 Å
   C (0.426, 0.000, 0.038): 1 C at 1.33 Å, 5 Gd at 2.36–2.67 Å
   Br (0.176, 0.000, 0.659): 3 Gd at 2.90–3.03 Å


# Crystal structures of Na3GdBr6 (±1.5 kcal/mol)

a) R3, 303.8 Å³ per formula unit, energy above the lowest 0.0 kcal/mol; a = 7.294 Å, c = 19.777 Å
   Na (0.333, 0.667, 0.353): 6 Br at 2.88–3.00 Å
   Na (0.000, 0.000, 0.490): 6 Br at 2.89–3.02 Å
   Na (0.667, 0.333, 0.526): 6 Br at 2.90–3.04 Å
   Gd (0.333, 0.667, 0.664): 6 Br at 2.81–2.83 Å
   Br (0.022, 0.326, 0.589): 1 Gd at 2.81 Å, 3 Na at 2.90–3.02 Å
   Br (0.668, 0.031, 0.421): 1 Gd at 2.83 Å, 3 Na at 2.88–3.04 Å

b) P2_1/c, 291.8 Å³ per formula unit, energy above the lowest 1.5 kcal/mol; a = 7.131 Å, b = 7.665 Å, c = 12.717 Å, β = 122.9 °
   Na (0.706, 0.910, 0.239): 7 Br at 2.95–3.64 Å
   Na (0.500, 0.000, 0.500): 6 Br at 2.85–3.00 Å
   Gd (0.000, 0.500, 0.500): 6 Br at 2.79–2.83 Å
   Br (0.608, 0.821, 0.932): 1 Gd at 2.79 Å, 4 Na at 2.85–3.64 Å
   Br (0.906, 0.564, 0.257): 1 Gd at 2.83 Å, 3 Na at 2.96–3.00 Å
   Br (0.752, 0.188, 0.420): 1 Gd at 2.81 Å, 3 Na at 2.89–3.24 Å


# Relaxed crystal structure (±0.05 eV per atom)

### Mg23Gd6C
Space group Fm-3m (No. 225), 120 atoms in the conventional cell
Cell: a = 14.204 Å
Gd ×24 at 0.0000 0.5000 0.3204; neighbours 1 C at 2.55 Å, 12 Mg at 3.42–3.73 Å, 4 Gd at 3.61 Å
Mg ×32 at 0.1701 0.1701 0.8299; neighbours 9 Mg at 2.90–3.21 Å, 3 Gd at 3.42 Å
Mg ×32 at 0.8804 0.3804 0.1196; neighbours 10 Mg at 2.94–3.40 Å, 3 Gd at 3.73 Å
Mg ×24 at 0.2500 0.2500 0.0000; neighbours 8 Mg at 2.90–3.12 Å, 4 Gd at 3.69 Å
Mg ×4 at 0.0000 0.5000 0.0000; neighbours 8 Mg at 2.94 Å
C ×4 at 0.5000 0.0000 0.5000; neighbours 6 Gd at 2.55 Å
Volume 716.4 Å³ per formula unit, formation energy -3.23 eV per formula unit


# Relaxed crystal structures (±6 kJ/mol per atom)

### Gd2Fe17C
Space group C2/m (No. 12), 40 atoms in the conventional cell
Cell: a = 9.645 Å, b = 8.600 Å, c = 6.435 Å, β = 98.83 °
Gd ×4; neighbours 1 C at 2.52 Å, 19 Fe at 3.03–3.31 Å, 1 Gd at 3.92 Å
Fe ×4; neighbours 13 Fe at 2.39–2.76 Å, 1 Gd at 3.04 Å
Fe ×4; neighbours 1 C at 1.92 Å, 9 Fe at 2.47–2.67 Å, 3 Gd at 3.13–3.24 Å
Fe ×8; neighbours 9 Fe at 2.47–2.66 Å, 3 Gd at 3.07–3.30 Å
Fe ×4; neighbours 1 C at 1.86 Å, 10 Fe at 2.43–2.72 Å, 2 Gd at 3.13 Å
Fe ×8; neighbours 10 Fe at 2.43–2.76 Å, 2 Gd at 3.03–3.08 Å
Fe ×2; neighbours 10 Fe at 2.43–2.62 Å, 2 Gd at 3.27 Å
Fe ×4; neighbours 10 Fe at 2.43–2.63 Å, 2 Gd at 3.31 Å
C ×2; neighbours 4 Fe at 1.86–1.92 Å, 2 Gd at 2.52 Å
Volume 263.7 Å³ per formula unit, formation energy -16 kJ/mol

### Ac3Cd
Space group I4/mmm (No. 139), 8 atoms in the conventional cell
Cell: a = 5.224 Å, c = 10.836 Å
Ac ×4; neighbours 12 Ac at 3.69–5.22 Å, 4 Cd at 3.76 Å
Ac ×2; neighbours 4 Cd at 3.69 Å, 12 Ac at 3.76–5.22 Å
Cd ×2; neighbours 12 Ac at 3.69–3.76 Å
Volume 147.9 Å³ per formula unit, formation energy -10 kJ/mol

### CsLiSO4
Space group Pnma (No. 62), 28 atoms in the conventional cell
Cell: a = 8.544 Å, b = 5.411 Å, c = 9.506 Å
Cs ×4; neighbours 15 O at 3.15–3.83 Å
Li ×4; neighbours 4 O at 1.88–1.90 Å
S ×4; neighbours 4 O at 1.46 Å
O ×4; neighbours 1 S at 1.47 Å, 1 Li at 1.88 Å, 4 Cs at 3.33–3.61 Å
O ×4; neighbours 1 S at 1.46 Å, 1 Li at 1.89 Å, 3 Cs at 3.35–3.42 Å
O ×8; neighbours 1 S at 1.48 Å, 1 Li at 1.90 Å, 4 Cs at 3.15–3.83 Å
Volume 109.9 Å³ per formula unit, formation energy -1466 kJ/mol

### CuV3O8
Space group P1 (No. 1), 48 atoms in the conventional cell
Cell: a = 8.118 Å, b = 8.201 Å, c = 8.351 Å, α = 90.81 °, β = 90.72 °, γ = 91.45 °
V ×1; neighbours 6 O at 1.66–2.23 Å, 1 V at 2.77 Å
V ×1; neighbours 6 O at 1.69–2.12 Å, 2 V at 2.77–2.85 Å
V ×1; neighbours 6 O at 1.64–2.24 Å, 2 V at 2.83–2.85 Å
V ×1; neighbours 6 O at 1.68–2.18 Å
V ×1; neighbours 6 O at 1.71–2.51 Å
V ×1; neighbours 6 O at 1.66–2.27 Å
V ×1; neighbours 6 O at 1.64–2.43 Å, 1 V at 2.87 Å
V ×1; neighbours 6 O at 1.70–2.18 Å, 1 V at 2.87 Å
V ×1; neighbours 6 O at 1.60–2.38 Å
V ×1; neighbours 6 O at 1.64–2.35 Å
V ×1; neighbours 6 O at 1.67–2.15 Å
V ×1; neighbours 6 O at 1.66–2.34 Å, 1 V at 2.83 Å
Cu ×1; neighbours 4 O at 1.93–2.04 Å
Cu ×1; neighbours 4 O at 1.91–2.04 Å
Cu ×1; neighbours 4 O at 1.95–2.00 Å
Cu ×1; neighbours 4 O at 1.92–2.04 Å
O ×1; neighbours 2 V at 1.66–2.04 Å
O ×1; neighbours 2 V at 1.64–2.15 Å
O ×1; neighbours 3 V at 1.73–2.35 Å
O ×1; neighbours 2 V at 1.66–2.07 Å
O ×1; neighbours 2 V at 1.83 Å, 1 Cu at 1.97 Å
O ×1; neighbours 3 V at 1.74–2.27 Å, 1 Cu at 2.04 Å
O ×1; neighbours 2 V at 1.71–2.10 Å, 1 Cu at 1.95 Å
O ×1; neighbours 2 V at 1.69–2.23 Å, 1 Cu at 1.94 Å
O ×1; neighbours 2 V at 1.78–1.94 Å, 1 Cu at 1.96 Å
O ×1; neighbours 2 V at 1.73–2.12 Å, 1 Cu at 1.91 Å
O ×1; neighbours 3 V at 1.85–2.18 Å, 1 Cu at 2.04 Å
O ×1; neighbours 2 V at 1.77–1.94 Å, 1 Cu at 1.96 Å
O ×1; neighbours 2 V at 1.72–1.92 Å
O ×1; neighbours 3 V at 1.88–2.03 Å
O ×1; neighbours 2 V at 1.68–2.05 Å
O ×1; neighbours 2 V at 1.74–1.89 Å
O ×1; neighbours 2 V at 1.66–2.06 Å
O ×1; neighbours 2 V at 1.60–2.51 Å
O ×1; neighbours 3 V at 1.81–2.16 Å
O ×1; neighbours 2 V at 1.64–2.18 Å
O ×1; neighbours 2 V at 1.79–1.93 Å, 1 Cu at 1.95 Å
O ×1; neighbours 3 V at 1.70–2.38 Å, 1 Cu at 2.00 Å
O ×1; neighbours 2 V at 1.82–1.86 Å, 1 Cu at 1.95 Å
O ×1; neighbours 2 V at 1.64–2.43 Å, 1 Cu at 1.99 Å
O ×1; neighbours 2 V at 1.77–1.94 Å, 1 Cu at 1.95 Å
O ×1; neighbours 2 V at 1.80–1.89 Å, 1 Cu at 1.92 Å
O ×1; neighbours 3 V at 1.89–2.13 Å, 1 Cu at 2.04 Å
O ×1; neighbours 2 V at 1.73–2.06 Å, 1 Cu at 1.93 Å
O ×1; neighbours 2 V at 1.67–2.06 Å
O ×1; neighbours 3 V at 1.87–2.01 Å
O ×1; neighbours 2 V at 1.69–1.96 Å
O ×1; neighbours 2 V at 1.72–1.94 Å
Volume 138.9 Å³ per formula unit, formation energy -2369 kJ/mol


# Crystal structures of GdCO4 (±4 kJ/mol)

A) P2_12_12_1, 73.4 Å³ per formula unit, relative energy 42.2 kJ/mol; a = 4.836 Å, b = 7.152 Å, c = 8.484 Å
   Gd: 10 O at 2.27–3.09 Å
   C: 3 O at 1.27–1.29 Å
   O: 2 to 3 Gd at 2.27–3.09 Å, 0 to 1 C at 1.27–1.29 Å

B) P-6, 67.5 Å³ per formula unit, relative energy 0.0 kJ/mol; a = 12.149 Å, c = 9.504 Å
   Gd: 10 O at 2.36–3.09 Å
   C: 3 O at 1.27–1.29 Å
   O: 0 to 1 C at 1.27–1.29 Å, 2 to 3 Gd at 2.36–3.09 Å


# Relaxed crystal structures (±0.05 eV/atom)

### GdRuC2
Space group Cmcm (No. 63), 16 atoms in the conventional cell
Cell: a = 4.355 Å, b = 9.229 Å, c = 5.196 Å
Gd ×4 at 0.5000 0.3179 0.2500
Ru ×4 at 0.5000 0.0000 0.0000
C ×8 at 0.3426 0.4141 0.7500
Volume 52.2 Å³ per formula unit, formation energy -0.236 eV/atom

### Gd3SnC
Space group Pm-3m (No. 221), 5 atoms in the conventional cell
Cell: a = 4.915 Å
Gd ×3 at 0.0000 0.5000 0.5000
Sn ×1 at 0.0000 0.0000 0.0000
C ×1 at 0.5000 0.5000 0.5000
Volume 118.7 Å³ per formula unit, formation energy -0.707 eV/atom
Same arrangement of atoms: AgMn3N, Ca3BiAs, Mn3AlC, Ti3TlC

### Gd3TlC
Space group Pm-3m (No. 221), 5 atoms in the conventional cell
Cell: a = 4.937 Å
Gd ×3 at 0.0000 0.5000 0.5000
Tl ×1 at 0.0000 0.0000 0.0000
C ×1 at 0.5000 0.5000 0.5000
Volume 120.3 Å³ per formula unit, formation energy -0.544 eV/atom
Same arrangement of atoms: Sr3BiP, Sc3PbC, Lu3SnC, Dy3AlC